Crystal structure (computed, ±0.03 eV per atom)

Li25Ca5La7Nb8O48
Space group P1 (No. 1), 93 atoms in the conventional cell
Cell: a = 10.910 Å, b = 10.938 Å, c = 10.984 Å, α = 108.00 °, β = 111.22 °, γ = 108.98 °
Li: neighbours 3 to 6 O at 1.78–2.48 Å
Ca: neighbours 8 O at 2.34–2.85 Å
La: neighbours 8 O at 2.40–2.65 Å
Nb: neighbours 6 O at 1.89–2.15 Å
O: neighbours 1 to 3 Li at 1.78–2.48 Å, 1 Nb at 1.89–2.15 Å, 0 to 2 La at 2.40–2.65 Å, 0 to 2 Ca at 2.34–2.85 Å
Volume 1011.1 Å³ per formula unit, formation energy -270.11 eV per formula unit

* * *

Crystal structures (±5 kJ/mol per atom)

### Li2Ni3FeO8
Space group Cmc2_1 (No. 36), 56 atoms in the conventional cell
Cell: a = 5.602 Å, b = 9.884 Å, c = 9.220 Å
Li ×4 at 0.5000 0.3338 0.1128; neighbours 4 O at 1.88–2.01 Å
Li ×4 at 0.5000 0.0037 0.0006; neighbours 4 O at 1.73–1.86 Å
Fe ×4 at 0.5000 0.3351 0.5027; neighbours 6 O at 1.95–2.10 Å
Ni ×8 at 0.2537 0.4151 0.7862; neighbours 6 O at 1.84–1.91 Å
Ni ×4 at 0.5000 0.1700 0.7830; neighbours 6 O at 1.88–1.99 Å
O ×8 at 0.2422 0.4205 0.3940; neighbours 1 Li at 1.84 Å, 2 Ni at 1.91–1.92 Å, 1 Fe at 1.95 Å
O ×4 at 0.5000 0.4812 0.6685; neighbours 2 Ni at 1.87 Å, 1 Li at 1.90 Å, 1 Fe at 2.10 Å
O ×4 at 0.5000 0.3425 0.8949; neighbours 3 Ni at 1.85–1.99 Å, 1 Li at 2.01 Å
O ×4 at 0.0000 0.4904 0.6879; neighbours 1 Li at 1.73 Å, 3 Ni at 1.84–1.98 Å
O ×8 at 0.2755 0.2618 0.6677; neighbours 2 Ni at 1.87 Å, 1 Li at 1.88 Å, 1 Fe at 2.10 Å
O ×4 at 0.0000 0.3412 0.8998; neighbours 1 Li at 1.86 Å, 2 Ni at 1.91 Å, 1 Fe at 1.98 Å
Volume 127.6 Å³ per formula unit, formation energy -1851 kJ/mol

---

### Sm2Tc2O7
Space group Fd-3m (No. 227), 88 atoms in the conventional cell, origin choice 2
Cell: a = 10.296 Å
Sm ×16 at 0.7500 0.5000 0.2500; neighbours 8 O at 2.23–2.50 Å
Tc ×16 at 0.7500 0.5000 0.7500; neighbours 6 O at 2.02 Å
O ×48 at 0.8750 0.8750 0.5841; neighbours 2 Tc at 2.02 Å, 2 Sm at 2.50 Å
O ×8 at 0.1250 0.6250 0.6250; neighbours 4 Sm at 2.23 Å
Volume 136.4 Å³ per formula unit, formation energy -2800 kJ/mol
Same arrangement of atoms: Tb2Ti2O7, Er2Ti2O7, Ca2Ta2O7, La2Sn2O7

---

### ZrIrAs
Space group F-43m (No. 216), 12 atoms in the conventional cell
Cell: a = 6.085 Å
Zr ×4 at 0.2500 0.2500 0.2500; neighbours 4 Ir at 2.63 Å, 6 As at 3.04 Å, 12 Zr at 4.30 Å
As ×4 at 0.7500 0.2500 0.2500; neighbours 4 Ir at 2.63 Å, 6 Zr at 3.04 Å
Ir ×4 at 0.5000 0.5000 0.5000; neighbours 4 Zr at 2.63 Å, 4 As at 2.63 Å
Volume 56.3 Å³ per formula unit, formation energy -276 kJ/mol
Same arrangement of atoms: MgScB, LuNiBi, TbNiSb, TbAuPb

---

### TaN2
Space group P-6m2 (No. 187), 3 atoms in the conventional cell
Cell: a = 3.066 Å, c = 3.806 Å
Ta ×1 at 0.0000 0.0000 0.0000; neighbours 6 N at 2.14 Å
N ×2 at 0.3333 0.6667 0.3142; neighbours 1 N at 1.41 Å, 3 Ta at 2.14 Å
Volume 31.0 Å³ per formula unit, formation energy -120 kJ/mol

---

### Er6CoBi2
Space group P-62m (No. 189), 9 atoms in the conventional cell
Cell: a = 8.183 Å, c = 4.050 Å
Er ×3 at 0.2334 0.0000 0.0000; neighbours 2 Co at 2.78 Å, 2 Bi at 3.22 Å, 10 Er at 3.31–4.05 Å
Er ×3 at 0.6056 0.0000 0.5000; neighbours 1 Co at 3.23 Å, 4 Bi at 3.23 Å, 12 Er at 3.46–4.36 Å
Co ×1 at 0.0000 0.0000 0.5000; neighbours 9 Er at 2.78–3.23 Å
Bi ×2 at 0.3333 0.6667 0.0000; neighbours 9 Er at 3.22 Å
Volume 234.9 Å³ per formula unit, formation energy -500 kJ/mol
Same arrangement of atoms: Sc6FeSb2, Lu6FeSb2, Zr6CuBi2, Zr6NiSb2

---

### BaMgAl3H2P2O14
Space group P1 (No. 1), 23 atoms in the conventional cell
Cell: a = 6.789 Å, b = 6.985 Å, c = 7.144 Å, α = 61.14 °, β = 65.53 °, γ = 64.17 °
Ba ×1 at 0.8784 0.0655 0.0126; neighbours 13 O at 2.59–3.63 Å
Mg ×1 at 0.3337 0.6915 0.1692; neighbours 4 O at 1.91–2.12 Å
Al ×1 at 0.9692 0.5267 0.4929; neighbours 6 O at 1.78–1.98 Å
Al ×1 at 0.4711 0.9985 0.5213; neighbours 6 O at 1.82–2.00 Å
Al ×1 at 0.0096 0.9842 0.4930; neighbours 6 O at 1.82–1.97 Å
P ×1 at 0.7236 0.6866 0.8854; neighbours 4 O at 1.52–1.58 Å
P ×1 at 0.2664 0.3232 0.1063; neighbours 4 O at 1.48–1.59 Å
H ×1 at 0.6803 0.2829 0.3621; neighbours 1 O at 0.97 Å
H ×1 at 0.3096 0.6885 0.6693; neighbours 1 O at 0.98 Å
O ×1 at 0.6551 0.5792 0.1374; neighbours 1 P at 1.53 Å, 1 Mg at 1.92 Å, 1 Ba at 3.63 Å
O ×1 at 0.3620 0.4060 0.8627; neighbours 1 P at 1.48 Å, 1 Ba at 3.53 Å
O ×1 at 0.8402 0.5021 0.7865; neighbours 1 P at 1.52 Å, 1 Al at 1.86 Å, 1 Ba at 2.62 Å
O ×1 at 0.1360 0.5308 0.1894; neighbours 1 P at 1.59 Å, 1 Al at 1.98 Å, 1 Mg at 2.02 Å, 1 Ba at 3.19 Å
O ×1 at 0.8719 0.8385 0.7977; neighbours 1 P at 1.52 Å, 1 Al at 1.91 Å, 1 Ba at 2.71 Å
O ×1 at 0.4882 0.8349 0.8277; neighbours 1 P at 1.58 Å, 1 Al at 1.95 Å, 1 Mg at 2.12 Å, 1 Ba at 3.63 Å
O ×1 at 0.4588 0.1801 0.2272; neighbours 1 P at 1.55 Å, 1 Al at 1.87 Å, 1 Ba at 2.59 Å
O ×1 at 0.1131 0.1714 0.1931; neighbours 1 P at 1.54 Å, 1 Al at 1.91 Å, 1 Ba at 2.90 Å
O ×1 at 0.7032 0.1230 0.4585; neighbours 1 H at 0.97 Å, 2 Al at 1.92–1.94 Å, 1 Ba at 3.07 Å
O ×1 at 0.2865 0.8478 0.5638; neighbours 1 H at 0.98 Å, 2 Al at 1.82–1.86 Å
O ×1 at 0.1857 0.2312 0.6077; neighbours 1 O at 1.53 Å, 2 Al at 1.95–2.00 Å, 1 Ba at 2.82 Å
O ×1 at 0.9775 0.2300 0.5745; neighbours 1 O at 1.53 Å, 2 Al at 1.84–1.97 Å, 1 Ba at 2.65 Å
O ×1 at 0.0713 0.7624 0.3956; neighbours 2 Al at 1.78–1.82 Å, 1 Mg at 1.91 Å, 1 Ba at 2.94 Å
O ×1 at 0.7144 0.7620 0.4168; neighbours 2 Al at 1.85–1.95 Å, 1 Ba at 2.75 Å
Volume 258.0 Å³ per formula unit, formation energy -5694 kJ/mol